## Relaxed crystal structure (calculated, machine-learned potential, ±0.7 kcal/mol per atom)

V4O7F5
Space group P1 (No. 1), 16 atoms in the conventional cell
Cell: a = 5.046 Å, b = 5.088 Å, c = 9.146 Å, α = 90.56 °, β = 105.61 °, γ = 118.74 °
V ×1 at 0.5539 0.2863 0.7536; neighbours 4 O at 1.61–2.21 Å, 2 F at 1.88–2.05 Å
V ×1 at 0.0350 0.5266 0.5271; neighbours 4 O at 1.62–2.01 Å, 2 F at 2.01–2.12 Å
V ×1 at 0.4944 0.7569 0.2667; neighbours 3 O at 1.62–2.02 Å, 3 F at 1.88–2.05 Å
V ×1 at 0.0485 0.0456 0.0251; neighbours 3 O at 1.63–2.25 Å, 3 F at 1.88–2.08 Å
O ×1 at 0.3016 0.4451 0.6322; neighbours 2 V at 1.66–1.94 Å
O ×1 at 0.8192 0.6022 0.8657; neighbours 2 V at 1.61–2.25 Å
O ×1 at 0.2770 0.7064 0.3778; neighbours 2 V at 1.62–2.01 Å
O ×1 at 0.7086 0.2760 0.6144; neighbours 2 V at 1.68–1.92 Å
O ×1 at 0.1555 0.3773 0.1150; neighbours 2 V at 1.63–2.02 Å
O ×1 at 0.3175 0.9698 0.1246; neighbours 2 V at 1.63–2.00 Å
O ×1 at 0.1406 0.8527 0.6181; neighbours 2 V at 1.62–2.21 Å
F ×1 at 0.8592 0.1275 0.3711; neighbours 2 V at 1.88–2.12 Å
F ×1 at 0.2228 0.1855 0.8656; neighbours 2 V at 1.88–2.05 Å
F ×1 at 0.6491 0.0233 0.8701; neighbours 2 V at 1.88–2.08 Å
F ×1 at 0.6826 0.5262 0.3602; neighbours 2 V at 1.92–2.01 Å
F ×1 at 0.7343 0.7926 0.1127; neighbours 2 V at 1.88–2.05 Å
Volume 195.6 Å³ per formula unit, formation energy -950 kcal/mol